Crystal structures (computed, ±0.7 kcal/mol per atom)

Cs2O
Space group Pnnm (No. 58), 6 atoms in the conventional cell
Cell: a = 5.958 Å, b = 7.109 Å, c = 4.395 Å
Cs ×4 at 0.4279 0.7478 0.0000
O ×2 at 0.5000 0.5000 0.5000
Volume 93.1 Å³ per formula unit, formation energy −78 kcal/mol

Cs4O3
Space group I2_12_12_1 (No. 24), 28 atoms in the conventional cell
Cell: a = 9.163 Å, b = 9.186 Å, c = 9.298 Å
Cs ×8 at 0.7905 0.7100 0.6956
Cs ×8 at 0.9598 0.0406 0.4468
O ×4 at 0.0000 0.7500 0.3798
O ×4 at 0.3298 0.5000 0.2500
O ×4 at 0.2500 0.9194 0.0000
Volume 195.7 Å³ per formula unit, formation energy −157 kcal/mol

CsO2
Space group I4/mmm (No. 139), 6 atoms in the conventional cell
Cell: a = 4.357 Å, c = 7.345 Å
Cs ×2 at 0.0000 0.0000 0.0000
O ×4 at 0.5000 0.5000 0.0909
Volume 69.7 Å³ per formula unit, formation energy −68 kcal/mol

CsO2
Space group Cmmm (No. 65), 6 atoms in the conventional cell
Cell: a = 4.773 Å, b = 6.572 Å, c = 3.961 Å
Cs ×2 at 0.0000 0.5000 0.0000
O ×4 at 0.0000 0.8984 0.5000
Volume 62.1 Å³ per formula unit, formation energy −66 kcal/mol

Cs2O
Space group R-3m (No. 166), 9 atoms in the conventional cell
Cell: a = 4.169 Å, c = 18.923 Å
Cs ×6 at 0.0000 0.0000 0.2547
O ×3 at 0.6667 0.3333 0.3333
Volume 94.9 Å³ per formula unit, formation energy −81 kcal/mol

CsOsO3
Space group Pm-3m (No. 221), 5 atoms in the conventional cell
Cell: a = 4.004 Å
Cs ×1 at 0.0000 0.0000 0.0000
Os ×1 at 0.5000 0.5000 0.5000
O ×3 at 0.5000 0.5000 0.0000
Volume 64.2 Å³ per formula unit, formation energy −121 kcal/mol

CsOs2O9
Space group Cc (No. 9), 48 atoms in the conventional cell
Cell: a = 14.362 Å, b = 5.594 Å, c = 10.439 Å, β = 110.11 °
Cs ×4 at 0.1510 0.5110 0.7697
Os ×4 at 0.0020 0.0321 0.5003
Os ×4 at 0.3178 0.9355 0.6262
O ×4 at 0.3873 0.5209 0.3753
O ×4 at 0.0085 0.9861 0.6665
O ×4 at 0.0813 0.2454 0.4785
O ×4 at 0.0581 0.7772 0.4707
O ×4 at 0.4357 0.8680 0.5467
O ×4 at 0.2340 0.0123 0.7051
O ×4 at 0.2830 0.6452 0.5793
O ×4 at 0.4271 0.9775 0.7604
O ×4 at 0.2860 0.1338 0.4926
Volume 196.9 Å³ per formula unit, formation energy −253 kcal/mol

CsPO3
Space group Pnma (No. 62), 20 atoms in the conventional cell
Cell: a = 4.549 Å, b = 6.457 Å, c = 13.021 Å
Cs ×4 at 0.2134 0.2500 0.0986
P ×4 at 0.3382 0.2500 0.8227
O ×8 at 0.2816 0.0518 0.8768
O ×4 at 0.1781 0.2500 0.7129
Volume 95.6 Å³ per formula unit, formation energy −296 kcal/mol